Relaxed crystal structures (computed, from a machine-learned potential, ±0.7 kcal/mol per atom)

### Nb2CuTe4
Space group Pm (No. 6), 7 atoms in the conventional cell
Cell: a = 6.677 Å, b = 3.625 Å, c = 7.324 Å, β = 108.09 °
Nb ×1; neighbours 6 Te at 2.77–2.95 Å, 1 Cu at 3.04 Å, 4 Nb at 3.08–3.62 Å
Nb ×1; neighbours 6 Te at 2.73–2.90 Å, 4 Nb at 3.08–3.62 Å
Cu ×1; neighbours 4 Te at 2.55–2.60 Å, 1 Nb at 3.04 Å
Te ×1; neighbours 1 Cu at 2.58 Å, 3 Nb at 2.75–2.81 Å
Te ×1; neighbours 3 Nb at 2.73–2.77 Å
Te ×1; neighbours 1 Cu at 2.55 Å, 3 Nb at 2.87–2.95 Å
Te ×1; neighbours 2 Cu at 2.60 Å, 3 Nb at 2.87–2.90 Å
Volume 168.5 Å³ per formula unit, formation energy -78 kcal/mol

### AlO2
Space group Pnma (No. 62), 12 atoms in the conventional cell
Cell: a = 9.345 Å, b = 2.895 Å, c = 4.700 Å
Al ×4; neighbours 6 O at 1.78–2.17 Å
O ×4; neighbours 3 Al at 1.87–2.17 Å
O ×4; neighbours 3 Al at 1.78 Å
Volume 31.8 Å³ per formula unit, formation energy -169 kcal/mol

### LiSmFe4O12
Space group P4/mmm (No. 123), 18 atoms in the conventional cell
Cell: a = 5.203 Å, c = 7.412 Å
Li ×1
Sm ×1; neighbours 12 O at 2.52–2.60 Å
Fe ×4; neighbours 6 O at 1.80–1.90 Å
O ×8; neighbours 2 Fe at 1.84 Å, 1 Sm at 2.52 Å
O ×2; neighbours 2 Fe at 1.90 Å, 2 Sm at 2.60 Å
O ×2; neighbours 2 Fe at 1.80 Å
Volume 200.7 Å³ per formula unit, formation energy -537 kcal/mol
Same arrangement of atoms: LiPrMn4O12, LiNdFe4O12

### Rb4PbO4
Space group P2_1/c (No. 14), 36 atoms in the conventional cell
Cell: a = 11.141 Å, b = 7.038 Å, c = 11.262 Å, β = 110.58 °
Rb ×4; neighbours 6 O at 2.85–3.45 Å
Rb ×4; neighbours 5 O at 2.67–3.08 Å
Rb ×4; neighbours 5 O at 2.71–3.73 Å
Rb ×4; neighbours 5 O at 2.87–3.07 Å
Pb ×4; neighbours 4 O at 2.06–2.08 Å
O ×4; neighbours 1 Pb at 2.06 Å, 5 Rb at 2.67–3.23 Å
O ×4; neighbours 1 Pb at 2.06 Å, 5 Rb at 2.67–3.45 Å
O ×4; neighbours 1 Pb at 2.08 Å, 6 Rb at 2.73–3.73 Å
O ×4; neighbours 1 Pb at 2.07 Å, 5 Rb at 2.71–3.08 Å
Volume 206.7 Å³ per formula unit, formation energy -291 kcal/mol

### CoN6Br2O
Space group P1 (No. 1), 20 atoms in the conventional cell
Cell: a = 5.495 Å, b = 5.500 Å, c = 13.537 Å, α = 88.46 °, β = 88.75 °, γ = 89.66 °
Co ×1; neighbours 3 N at 1.98–2.09 Å, 1 Br at 2.31 Å
Co ×1; neighbours 3 N at 1.98–2.09 Å, 1 Br at 2.31 Å
Br ×1; neighbours 1 N at 1.88 Å
Br ×1; neighbours 1 N at 1.88 Å
Br ×1; neighbours 1 Co at 2.31 Å
Br ×1; neighbours 1 Co at 2.31 Å
N ×1; neighbours 1 N at 1.12 Å, 1 O at 1.17 Å
N ×1; neighbours 1 N at 1.12 Å, 1 O at 1.17 Å
N ×1; neighbours 1 N at 1.12 Å, 1 Co at 2.09 Å
N ×1; neighbours 1 N at 1.12 Å, 1 Co at 2.09 Å
N ×1; neighbours 2 N at 1.33–1.41 Å, 1 Co at 1.98 Å
N ×1; neighbours 2 N at 1.33–1.41 Å, 1 Co at 1.98 Å
N ×1; neighbours 2 N at 1.33–1.42 Å, 1 Co at 1.98 Å
N ×1; neighbours 2 N at 1.33–1.42 Å, 1 Co at 1.98 Å
N ×1; neighbours 2 N at 1.33 Å
N ×1; neighbours 2 N at 1.41 Å, 1 Br at 1.88 Å
N ×1; neighbours 2 N at 1.41 Å, 1 Br at 1.88 Å
N ×1; neighbours 2 N at 1.33 Å
O ×1; neighbours 1 N at 1.17 Å
O ×1; neighbours 1 N at 1.17 Å
Volume 204.4 Å³ per formula unit, formation energy 137 kcal/mol

### CaEr2Te4
Space group P2/m (No. 10), 7 atoms in the conventional cell
Cell: a = 7.436 Å, b = 4.345 Å, c = 7.599 Å, β = 108.02 °
Ca ×1; neighbours 6 Te at 3.10–3.15 Å, 2 Ca at 4.35 Å, 6 Er at 4.38–4.42 Å
Er ×1; neighbours 6 Te at 2.99–3.05 Å, 6 Er at 4.31–4.35 Å, 2 Ca at 4.42 Å
Er ×1; neighbours 6 Te at 3.05–3.08 Å, 6 Er at 4.31–4.35 Å, 4 Ca at 4.38 Å
Te ×2; neighbours 3 Er at 3.05–3.08 Å, 2 Ca at 3.15 Å
Te ×2; neighbours 3 Er at 2.99–3.05 Å, 1 Ca at 3.10 Å
Volume 233.5 Å³ per formula unit, formation energy -276 kcal/mol

### NaCa10P7O28
Space group R3c (No. 161), 276 atoms in the conventional cell
Cell: a = 10.393 Å, c = 37.108 Å
Na ×6; neighbours 6 O at 2.47–2.90 Å
Ca ×18; neighbours 9 O at 2.37–3.05 Å
Ca ×18; neighbours 8 O at 2.32–2.99 Å
Ca ×6; neighbours 6 O at 2.24–2.26 Å
Ca ×18; neighbours 8 O at 2.33–2.78 Å
P ×6; neighbours 4 O at 1.53 Å
P ×18; neighbours 4 O at 1.52–1.55 Å
P ×18; neighbours 4 O at 1.53 Å
O ×18; neighbours 1 P at 1.55 Å, 3 Ca at 2.33–2.48 Å
O ×18; neighbours 1 P at 1.54 Å, 2 Ca at 2.46–2.62 Å, 1 Na at 2.47 Å
O ×18; neighbours 1 P at 1.54 Å, 3 Ca at 2.26–2.41 Å
O ×18; neighbours 1 P at 1.52 Å, 3 Ca at 2.41–2.99 Å
O ×18; neighbours 1 P at 1.53 Å, 3 Ca at 2.37–2.69 Å
O ×18; neighbours 1 P at 1.54 Å, 3 Ca at 2.37–3.05 Å, 1 Na at 2.90 Å
O ×6; neighbours 1 P at 1.53 Å, 3 Ca at 2.50 Å
O ×18; neighbours 1 P at 1.53 Å, 3 Ca at 2.32–2.78 Å
O ×18; neighbours 1 P at 1.55 Å, 3 Ca at 2.24–2.46 Å
O ×18; neighbours 1 P at 1.53 Å, 3 Ca at 2.38–2.57 Å
Volume 578.5 Å³ per formula unit, formation energy -3428 kcal/mol

### Na4Ca2P2SO12
Space group Cc (No. 9), 84 atoms in the conventional cell
Cell: a = 15.366 Å, b = 9.376 Å, c = 9.138 Å, β = 123.94 °
Na ×4; neighbours 7 O at 2.41–2.95 Å
Na ×4; neighbours 8 O at 2.34–3.01 Å
Na ×4; neighbours 6 O at 2.35–2.72 Å
Na ×4; neighbours 6 O at 2.38–2.55 Å
Ca ×4; neighbours 6 O at 2.25–2.45 Å
Ca ×4; neighbours 6 O at 2.22–2.39 Å
P ×4; neighbours 4 O at 1.53 Å
P ×4; neighbours 4 O at 1.53–1.55 Å
S ×4; neighbours 4 O at 1.47 Å
O ×4; neighbours 1 P at 1.53 Å, 1 Ca at 2.25 Å, 1 Na at 2.36 Å
O ×4; neighbours 1 S at 1.47 Å, 1 Ca at 2.34 Å, 1 Na at 2.60 Å
O ×4; neighbours 1 P at 1.53 Å, 1 Ca at 2.27 Å, 2 Na at 2.35–2.95 Å
O ×4; neighbours 1 P at 1.53 Å, 1 Ca at 2.28 Å, 2 Na at 2.45–3.00 Å
O ×4; neighbours 1 P at 1.53 Å, 1 Ca at 2.22 Å, 2 Na at 2.41–2.98 Å
O ×4; neighbours 1 S at 1.47 Å, 1 Na at 2.34 Å, 1 Ca at 2.39 Å
O ×4; neighbours 1 P at 1.54 Å, 1 Ca at 2.32 Å, 3 Na at 2.48–2.61 Å
O ×4; neighbours 1 P at 1.54 Å, 1 Ca at 2.28 Å, 3 Na at 2.42–2.55 Å
O ×4; neighbours 1 S at 1.48 Å, 1 Ca at 2.45 Å, 3 Na at 2.49–3.01 Å
O ×4; neighbours 1 P at 1.54 Å, 1 Ca at 2.34 Å, 3 Na at 2.38–2.72 Å
O ×4; neighbours 1 S at 1.47 Å, 1 Ca at 2.39 Å, 2 Na at 2.42–2.52 Å
O ×4; neighbours 1 P at 1.55 Å, 1 Ca at 2.30 Å, 4 Na at 2.41–2.95 Å
Volume 273.1 Å³ per formula unit, formation energy -1283 kcal/mol